Crystal structure (calculated, from a machine-learned potential, ±0.03 eV/atom)

### IrNb3Se8
Space group P1 (No. 1), 12 atoms in the conventional cell
Cell: a = 6.882 Å, b = 6.890 Å, c = 7.093 Å, α = 61.28 °, β = 75.63 °, γ = 60.32 °
Nb ×1; neighbours 6 Se at 2.50–2.68 Å
Nb ×1; neighbours 6 Se at 2.55–2.63 Å
Nb ×1; neighbours 6 Se at 2.50–2.68 Å
Ir ×1; neighbours 6 Se at 2.53 Å
Se ×1; neighbours 2 Nb at 2.53–2.55 Å, 1 Ir at 2.54 Å
Se ×1; neighbours 3 Nb at 2.55–2.63 Å
Se ×1; neighbours 1 Ir at 2.53 Å, 2 Nb at 2.63–2.66 Å
Se ×1; neighbours 2 Nb at 2.50–2.68 Å, 1 Ir at 2.53 Å
Se ×1; neighbours 1 Ir at 2.53 Å, 2 Nb at 2.53–2.55 Å
Se ×1; neighbours 2 Nb at 2.50–2.68 Å, 1 Ir at 2.53 Å
Se ×1; neighbours 1 Ir at 2.54 Å, 2 Nb at 2.63–2.67 Å
Se ×1; neighbours 3 Nb at 2.55–2.64 Å
Volume 256.2 Å³ per formula unit, formation energy -0.799 eV/atom